# Relaxed crystal structures (computed, ±0.9 kcal/mol per atom)

### FePS
Space group P2_1/c (No. 14), 12 atoms in the conventional cell
Cell: a = 5.510 Å, b = 5.494 Å, c = 5.554 Å, β = 111.15 °
Fe ×4; neighbours 3 S at 2.19 Å, 3 P at 2.27–2.29 Å
P ×4; neighbours 1 S at 2.21 Å, 3 Fe at 2.27–2.29 Å
S ×4; neighbours 3 Fe at 2.19 Å, 1 P at 2.21 Å
Volume 39.2 Å³ per formula unit, formation energy -38 kcal/mol

---

### Zr2Ta2Si3S3O24
Space group P1 (No. 1), 102 atoms in the conventional cell
Cell: a = 8.828 Å, b = 8.837 Å, c = 22.384 Å, α = 89.69 °, β = 89.47 °, γ = 60.06 °
Zr: neighbours 6 O at 1.90–2.34 Å
Ta: neighbours 6 O at 1.82–2.28 Å
Si: neighbours 4 O at 1.56–1.70 Å
S: neighbours 4 O at 1.43–1.51 Å
O: neighbours 0 to 1 S at 1.43–1.51 Å, 0 to 1 Zr at 1.90–2.34 Å, 0 to 1 Si at 1.56–1.70 Å, 0 to 1 Ta at 1.82–2.28 Å
Volume 504.4 Å³ per formula unit, formation energy -2050 kcal/mol

---

### CoBrO
Space group Pbca (No. 61), 24 atoms in the conventional cell
Cell: a = 5.329 Å, b = 11.820 Å, c = 6.409 Å
Co ×8; neighbours 3 O at 1.86–1.90 Å, 3 Br at 2.45–2.89 Å
Br ×8; neighbours 3 Co at 2.45–2.89 Å
O ×8; neighbours 3 Co at 1.86–1.90 Å
Volume 50.5 Å³ per formula unit, formation energy -49 kcal/mol

---

### PaPdTe2
Space group Fm-3m (No. 225), 16 atoms in the conventional cell
Cell: a = 7.217 Å
Pa ×4; neighbours 8 Te at 3.13 Å, 6 Pd at 3.61 Å
Te ×8; neighbours 4 Pd at 3.13 Å, 4 Pa at 3.13 Å
Pd ×4; neighbours 8 Te at 3.13 Å, 6 Pa at 3.61 Å
Volume 94.0 Å³ per formula unit, formation energy -63 kcal/mol

* * *

# Relaxed crystal structures (±0.05 eV per atom)

Ba2Cd2Sb3
Space group C2/m (No. 12), 28 atoms in the conventional cell
Cell: a = 17.971 Å, b = 4.803 Å, c = 13.353 Å, β = 126.77 °
Ba ×4 at 0.7639 0.5000 0.6623; neighbours 6 Sb at 3.43–3.48 Å, 5 Cd at 3.87–4.07 Å, 6 Ba at 4.27–4.86 Å
Ba ×4 at 0.3985 0.0000 0.0562; neighbours 8 Sb at 3.51–4.34 Å, 3 Cd at 3.67–3.77 Å, 7 Ba at 4.27–5.19 Å
Cd ×4 at 0.5415 0.5000 0.3103; neighbours 4 Sb at 2.87–2.95 Å, 5 Ba at 3.67–4.07 Å
Cd ×4 at 0.4083 0.0000 0.3460; neighbours 4 Sb at 2.87–3.02 Å, 1 Cd at 3.40 Å, 3 Ba at 3.77–3.87 Å
Sb ×4 at 0.0812 0.0000 0.1259; neighbours 1 Sb at 2.84 Å, 1 Cd at 2.95 Å, 6 Ba at 3.48–3.71 Å
Sb ×4 at 0.6554 0.5000 0.8040; neighbours 3 Cd at 2.89 Å, 4 Ba at 3.44–3.58 Å
Sb ×4 at 0.3878 0.0000 0.5429; neighbours 4 Cd at 2.87–3.02 Å, 4 Ba at 3.43–4.34 Å
Volume 230.8 Å³ per formula unit, formation energy -5.90 eV per formula unit

---

Rb2LiSb2O4
Space group P1 (No. 1), 9 atoms in the conventional cell
Cell: a = 5.654 Å, b = 6.046 Å, c = 6.123 Å, α = 63.37 °, β = 81.87 °, γ = 75.43 °
Rb ×1 at 0.5761 0.7673 0.8505; neighbours 6 O at 2.76–3.38 Å
Rb ×1 at 0.2596 0.2476 0.1173; neighbours 7 O at 2.79–3.65 Å
Li ×1 at 0.8278 0.9316 0.1541; neighbours 3 O at 1.87–2.02 Å
Sb ×1 at 0.8031 0.3299 0.5590; neighbours 3 O at 1.92–2.11 Å
Sb ×1 at 0.2430 0.6104 0.4802; neighbours 3 O at 1.91–2.28 Å
O ×1 at 0.1592 0.7764 0.1440; neighbours 1 Li at 1.88 Å, 1 Sb at 1.91 Å, 3 Rb at 2.76–3.18 Å
O ×1 at 0.6252 0.6934 0.4039; neighbours 2 Sb at 2.01–2.28 Å, 1 Li at 2.02 Å, 3 Rb at 2.93–3.29 Å
O ×1 at 0.4595 0.2856 0.5101; neighbours 2 Sb at 1.98–2.11 Å, 3 Rb at 2.84–3.65 Å
O ×1 at 0.7267 0.2506 0.8986; neighbours 1 Li at 1.87 Å, 1 Sb at 1.92 Å, 4 Rb at 2.79–3.46 Å
Volume 181.0 Å³ per formula unit, formation energy -13.92 eV per formula unit

---

ScRuSi
Space group Pnma (No. 62), 12 atoms in the conventional cell
Cell: a = 6.595 Å, b = 4.123 Å, c = 6.975 Å
Sc ×4 at 0.9960 0.2500 0.1868; neighbours 6 Ru at 2.82–3.20 Å, 6 Si at 2.85–3.25 Å, 6 Sc at 3.32–4.12 Å
Si ×4 at 0.2947 0.2500 0.8881; neighbours 4 Ru at 2.41–2.45 Å, 6 Sc at 2.85–3.25 Å
Ru ×4 at 0.1580 0.2500 0.5609; neighbours 4 Si at 2.41–2.45 Å, 6 Sc at 2.82–3.20 Å, 2 Ru at 3.05 Å
Volume 47.4 Å³ per formula unit, formation energy -2.64 eV per formula unit

---

KEr2F7
Space group Pna2_1 (No. 33), 80 atoms in the conventional cell
Cell: a = 11.715 Å, b = 13.209 Å, c = 7.754 Å
K ×4 at 0.5860 0.0940 0.0062; neighbours 9 F at 2.56–3.22 Å
K ×4 at 0.9367 0.0645 0.9820; neighbours 11 F at 2.68–3.40 Å
Er ×4 at 0.2567 0.1636 0.7800; neighbours 8 F at 2.21–2.35 Å
Er ×4 at 0.9931 0.7583 0.0061; neighbours 9 F at 2.18–2.61 Å
Er ×4 at 0.7429 0.8359 0.7313; neighbours 8 F at 2.20–2.35 Å
Er ×4 at 0.7087 0.0616 0.5056; neighbours 8 F at 2.13–2.40 Å
F ×4 at 0.0888 0.1228 0.3364; neighbours 2 Er at 2.20–2.26 Å, 2 K at 2.74–3.36 Å
F ×4 at 0.4284 0.2316 0.2498; neighbours 2 Er at 2.20–2.22 Å, 2 K at 3.21–3.40 Å
F ×4 at 0.1683 0.3023 0.3374; neighbours 3 Er at 2.26–2.43 Å, 1 K at 3.07 Å
F ×4 at 0.0238 0.4123 0.5071; neighbours 2 Er at 2.19–2.26 Å, 1 K at 2.72 Å
F ×4 at 0.3767 0.3761 0.5073; neighbours 2 Er at 2.13–2.18 Å, 1 K at 3.32 Å
F ×4 at 0.4275 0.2333 0.7632; neighbours 2 Er at 2.21–2.22 Å, 2 K at 3.17–3.22 Å
F ×4 at 0.9124 0.8781 0.1772; neighbours 2 Er at 2.21–2.27 Å, 2 K at 2.90–3.05 Å
F ×4 at 0.6638 0.4191 0.0057; neighbours 3 Er at 2.33–2.40 Å, 1 K at 2.68 Å
F ×4 at 0.6679 0.1982 0.6739; neighbours 3 Er at 2.26–2.42 Å, 1 K at 3.07 Å
F ×4 at 0.7812 0.5017 0.2719; neighbours 2 Er at 2.21–2.23 Å, 2 K at 2.68–3.14 Å
F ×4 at 0.7161 0.0012 0.2402; neighbours 2 Er at 2.21 Å, 2 K at 2.67–3.37 Å
F ×4 at 0.7435 0.2331 0.0054; neighbours 2 Er at 2.22 Å, 2 K at 2.60–3.18 Å
F ×4 at 0.8674 0.4035 0.0064; neighbours 3 Er at 2.27–2.35 Å, 1 K at 2.56 Å
F ×4 at 0.8101 0.3339 0.5060; neighbours 3 Er at 2.22–2.61 Å
Volume 150.0 Å³ per formula unit, formation energy -41.64 eV per formula unit

---

LiCuBO3
Space group P1 (No. 1), 54 atoms in the conventional cell
Cell: a = 3.128 Å, b = 13.625 Å, c = 13.630 Å, α = 60.10 °, β = 87.03 °, γ = 88.45 °
Li ×1 at 0.5290 0.8623 0.8932; neighbours 5 O at 1.93–2.28 Å
Li ×1 at 0.4442 0.5579 0.9132; neighbours 5 O at 1.94–2.26 Å
Li ×1 at 0.5769 0.9114 0.5296; neighbours 5 O at 1.93–2.25 Å
Li ×1 at 0.5140 0.2494 0.8617; neighbours 4 O at 1.94–2.06 Å
Li ×1 at 0.4539 0.5311 0.5592; neighbours 5 O at 1.94–2.38 Å
Li ×1 at 0.5108 0.2241 0.5791; neighbours 4 O at 1.93–2.08 Å
Li ×1 at 0.4595 0.8921 0.2478; neighbours 5 O at 1.96–2.47 Å
Li ×1 at 0.3901 0.5875 0.1954; neighbours 4 O at 1.95–2.10 Å
Li ×1 at 0.5748 0.1942 0.2228; neighbours 4 O at 1.94–2.08 Å
Cu ×1 at 0.0961 0.7800 0.7497; neighbours 5 O at 1.90–2.22 Å
Cu ×1 at 0.9989 0.4681 0.7853; neighbours 5 O at 1.91–2.17 Å
Cu ×1 at 0.0073 0.0811 0.8016; neighbours 5 O at 1.91–2.19 Å
Cu ×1 at 0.9055 0.7486 0.4699; neighbours 5 O at 1.91–2.17 Å
Cu ×1 at 0.9644 0.4502 0.4142; neighbours 5 O at 1.91–2.19 Å
Cu ×1 at 0.1235 0.1355 0.4496; neighbours 5 O at 1.92–2.20 Å
Cu ×1 at 0.8564 0.8054 0.1134; neighbours 5 O at 1.90–2.26 Å
Cu ×1 at 0.8865 0.4165 0.1385; neighbours 5 O at 1.90–2.27 Å
Cu ×1 at 0.1078 0.1151 0.0810; neighbours 5 O at 1.91–2.20 Å
B ×1 at 0.9518 0.6662 0.9998; neighbours 3 O at 1.37 Å
B ×1 at 0.9542 0.6657 0.6680; neighbours 3 O at 1.37 Å
B ×1 at 0.9865 0.3340 0.6661; neighbours 3 O at 1.38 Å
B ×1 at 0.0419 0.9994 0.3352; neighbours 3 O at 1.38 Å
B ×1 at 0.5523 0.9985 0.6673; neighbours 3 O at 1.37 Å
B ×1 at 0.4761 0.6677 0.3336; neighbours 3 O at 1.37 Å
B ×1 at 0.0504 0.3330 0.3333; neighbours 3 O at 1.37 Å
B ×1 at 0.0408 0.9995 0.9993; neighbours 3 O at 1.36 Å
B ×1 at 0.4858 0.3325 0.0018; neighbours 3 O at 1.37 Å
O ×1 at 0.0464 0.9234 0.9615; neighbours 1 B at 1.37 Å, 2 Cu at 1.96–2.17 Å, 2 Li at 2.10–2.28 Å
O ×1 at 0.9167 0.5625 0.0069; neighbours 1 B at 1.37 Å, 1 Cu at 1.90 Å, 2 Li at 2.03–2.05 Å
O ×1 at 0.0680 0.7604 0.8982; neighbours 1 B at 1.38 Å, 1 Cu at 1.90 Å, 2 Li at 2.00–2.14 Å
O ×1 at 0.5346 0.8924 0.6800; neighbours 1 B at 1.37 Å, 2 Cu at 1.91–2.22 Å, 1 Li at 1.93 Å
O ×1 at 0.4305 0.4247 0.8965; neighbours 1 B at 1.37 Å, 2 Cu at 1.94–2.17 Å, 1 Li at 1.94 Å
O ×1 at 0.9394 0.6267 0.7820; neighbours 1 B at 1.37 Å, 2 Cu at 1.98–2.14 Å, 2 Li at 2.14–2.26 Å
O ×1 at 0.0770 0.7747 0.5940; neighbours 1 B at 1.37 Å, 2 Cu at 1.99–2.16 Å, 2 Li at 2.25 Å
O ×1 at 0.1688 0.1083 0.9271; neighbours 1 B at 1.36 Å, 1 Li at 1.99 Å, 2 Cu at 2.01–2.14 Å
O ×1 at 0.0989 0.0050 0.4317; neighbours 1 B at 1.38 Å, 1 Cu at 1.92 Å, 2 Li at 2.01–2.06 Å
O ×1 at 0.0350 0.3408 0.7627; neighbours 1 B at 1.38 Å, 1 Cu at 1.91 Å, 2 Li at 2.01–2.06 Å
O ×1 at 0.8602 0.5936 0.6297; neighbours 1 B at 1.37 Å, 2 Cu at 2.01–2.15 Å, 2 Li at 2.07–2.38 Å
O ×1 at 0.9230 0.8989 0.3425; neighbours 1 B at 1.38 Å, 1 Cu at 1.91 Å, 2 Li at 2.02–2.09 Å
O ×1 at 0.9754 0.2295 0.6735; neighbours 1 B at 1.38 Å, 1 Cu at 1.91 Å, 2 Li at 2.02–2.08 Å
O ×1 at 0.9472 0.4310 0.5629; neighbours 1 B at 1.38 Å, 1 Cu at 1.91 Å, 2 Li at 2.02–2.10 Å
O ×1 at 0.5816 0.0109 0.7607; neighbours 1 B at 1.37 Å, 2 Cu at 1.92–2.19 Å, 1 Li at 1.93 Å
O ×1 at 0.4747 0.6812 0.4267; neighbours 1 B at 1.37 Å, 2 Cu at 1.92–2.17 Å, 1 Li at 1.94 Å
O ×1 at 0.5226 0.5622 0.3451; neighbours 1 B at 1.37 Å, 2 Cu at 1.93–2.19 Å, 1 Li at 1.96 Å
O ×1 at 0.5447 0.0922 0.5617; neighbours 1 B at 1.37 Å, 2 Cu at 1.92–2.20 Å, 1 Li at 1.93 Å
O ×1 at 0.8945 0.9663 0.1079; neighbours 1 B at 1.37 Å, 2 Cu at 2.00–2.16 Å, 2 Li at 2.10–2.47 Å
O ×1 at 0.4099 0.7598 0.2288; neighbours 1 B at 1.37 Å, 2 Cu at 1.91–2.26 Å, 1 Li at 1.96 Å
O ×1 at 0.1469 0.2964 0.4431; neighbours 1 B at 1.37 Å, 2 Cu at 2.00–2.15 Å, 1 Li at 2.01 Å
O ×1 at 0.9196 0.2583 0.3017; neighbours 1 B at 1.37 Å, 2 Cu at 2.00–2.20 Å, 1 Li at 2.05 Å
O ×1 at 0.0632 0.4464 0.2567; neighbours 1 B at 1.37 Å, 2 Cu at 1.96–2.18 Å, 1 Li at 1.96 Å
O ×1 at 0.8710 0.6756 0.0953; neighbours 1 B at 1.38 Å, 1 Cu at 1.90 Å, 2 Li at 1.95–2.10 Å
O ×1 at 0.1035 0.0948 0.2303; neighbours 1 B at 1.38 Å, 1 Cu at 1.91 Å, 2 Li at 1.99–2.08 Å
O ×1 at 0.4829 0.3447 0.0956; neighbours 1 B at 1.37 Å, 2 Cu at 1.90–2.27 Å, 1 Li at 1.94 Å
O ×1 at 0.5503 0.2273 0.0130; neighbours 1 B at 1.37 Å, 2 Cu at 1.92–2.20 Å, 1 Li at 1.94 Å
Volume 55.9 Å³ per formula unit, formation energy -11.83 eV per formula unit

---

PrNiIn
Space group P-62m (No. 189), 9 atoms in the conventional cell
Cell: a = 7.478 Å, c = 3.924 Å
Pr ×3 at 0.4154 0.0000 0.0000; neighbours 5 Ni at 2.98–3.11 Å, 6 In at 3.21–3.34 Å, 6 Pr at 3.90–3.92 Å
In ×3 at 0.7544 0.0000 0.5000; neighbours 4 Ni at 2.69–2.88 Å, 2 In at 3.18 Å, 6 Pr at 3.21–3.34 Å
Ni ×1 at 0.0000 0.0000 0.0000; neighbours 6 In at 2.69 Å, 3 Pr at 3.11 Å
Ni ×2 at 0.3333 0.6667 0.5000; neighbours 3 In at 2.88 Å, 6 Pr at 2.98 Å
Volume 63.3 Å³ per formula unit, formation energy -1.72 eV per formula unit

---

La7Ni3
Space group P6_3mc (No. 186), 20 atoms in the conventional cell
Cell: a = 10.134 Å, c = 6.427 Å
La ×6 at 0.4605 0.5395 0.3110; neighbours 4 Ni at 2.87–3.61 Å, 11 La at 3.50–4.04 Å
La ×2 at 0.3333 0.6667 0.7876; neighbours 3 Ni at 2.94 Å, 12 La at 3.62–4.04 Å
La ×6 at 0.8735 0.1265 0.4935; neighbours 4 Ni at 2.95–3.78 Å, 11 La at 3.77–3.91 Å
Ni ×6 at 0.3772 0.1886 0.0565; neighbours 9 La at 2.87–3.78 Å
Volume 285.8 Å³ per formula unit, formation energy -1.76 eV per formula unit

---

Mg14CuNbO16
Space group P4/mmm (No. 123), 32 atoms in the conventional cell
Cell: a = 8.483 Å, c = 4.222 Å
Mg ×2 at 0.0000 0.5000 0.0000; neighbours 6 O at 1.98–2.12 Å
Mg ×4 at 0.0000 0.2450 0.5000; neighbours 6 O at 2.08–2.16 Å
Mg ×4 at 0.5000 0.2411 0.5000; neighbours 6 O at 2.04–2.20 Å
Mg ×4 at 0.2401 0.2401 0.0000; neighbours 6 O at 2.05–2.21 Å
Nb ×1 at 0.5000 0.5000 0.0000; neighbours 6 O at 2.11 Å
Cu ×1 at 0.0000 0.0000 0.0000; neighbours 6 O at 2.11–2.26 Å
O ×4 at 0.2664 0.0000 0.0000; neighbours 5 Mg at 1.98–2.12 Å, 1 Cu at 2.26 Å
O ×4 at 0.2498 0.5000 0.0000; neighbours 5 Mg at 2.11–2.21 Å, 1 Nb at 2.12 Å
O ×4 at 0.2511 0.2511 0.5000; neighbours 6 Mg at 2.11–2.13 Å
O ×1 at 0.0000 0.0000 0.5000; neighbours 4 Mg at 2.08 Å, 2 Cu at 2.11 Å
O ×2 at 0.0000 0.5000 0.5000; neighbours 6 Mg at 2.04–2.16 Å
O ×1 at 0.5000 0.5000 0.5000; neighbours 2 Nb at 2.11 Å, 4 Mg at 2.20 Å
Volume 303.8 Å³ per formula unit, formation energy -91.38 eV per formula unit